## Relaxed crystal structure (calculated, from a machine-learned potential, ±1.2 kcal/mol per atom)

Tm4Ir7Ge6
Space group Im-3m (No. 229), 34 atoms in the conventional cell
Cell: a = 8.257 Å
Tm ×8 at 0.2500 0.2500 0.7500; neighbours 8 Ir at 2.92–3.58 Å, 6 Ge at 2.97 Å, 6 Tm at 4.13 Å
Ge ×12 at 0.5000 0.5000 0.1838; neighbours 5 Ir at 2.56–2.61 Å, 4 Tm at 2.97 Å
Ir ×12 at 0.5000 0.0000 0.7500; neighbours 4 Ge at 2.56 Å, 4 Ir at 2.92 Å, 4 Tm at 2.92 Å
Ir ×2 at 0.5000 0.5000 0.5000; neighbours 6 Ge at 2.61 Å, 8 Tm at 3.58 Å
Volume 281.5 Å³ per formula unit, formation energy -370 kcal/mol